Relaxed crystal structure (calculated, ±0.7 kcal/mol per atom)

Cs2HgMnF6
Space group Fm-3m (No. 225), 40 atoms in the conventional cell
Cell: a = 8.819 Å
Cs ×8 at 0.2500 0.7500 0.7500; neighbours 12 F at 3.12 Å
Mn ×4 at 0.5000 0.0000 0.5000; neighbours 6 F at 2.12 Å
Hg ×4 at 0.0000 0.5000 0.0000; neighbours 6 F at 2.29 Å
F ×24 at 0.5000 0.0000 0.7403; neighbours 1 Mn at 2.12 Å, 1 Hg at 2.29 Å, 4 Cs at 3.12 Å
Volume 171.5 Å³ per formula unit, formation energy -603 kcal/mol

---

Relaxed crystal structure (±3 kJ/mol per atom)

Cs2HgSbF6
Space group Fm-3m (No. 225), 40 atoms in the conventional cell
Cell: a = 9.694 Å
Cs ×8 at 0.7500 0.7500 0.7500; neighbours 12 F at 3.45 Å
Hg ×4 at 0.5000 0.0000 0.0000
Sb ×4 at 0.0000 0.0000 0.0000; neighbours 6 F at 2.03 Å
F ×24 at 0.7092 0.0000 0.5000; neighbours 1 Sb at 2.03 Å, 4 Cs at 3.45 Å
Volume 227.7 Å³ per formula unit, formation energy -2195 kJ/mol